Relaxed crystal structure (computed, ±1.2 kcal/mol per atom)

BeAu2
Space group I4/mmm (No. 139), 6 atoms in the conventional cell
Cell: a = 2.913 Å, c = 9.771 Å
Be ×2 at 0.0000 0.0000 0.0000; neighbours 8 Au at 2.49 Å
Au ×4 at 0.5000 0.5000 0.8566; neighbours 4 Be at 2.49 Å, 9 Au at 2.80–2.93 Å
Volume 41.5 Å³ per formula unit, formation energy -9 kcal/mol
Same arrangement of atoms: Hf2Zn, MgYb2, Zr2Zn, Ba2Cd